Relaxed crystal structures (computed, ±0.05 eV per atom)

La2Ge2O7
Space group P1 (No. 1), 22 atoms in the conventional cell
Cell: a = 6.895 Å, b = 7.061 Å, c = 7.079 Å, α = 64.14 °, β = 87.76 °, γ = 88.84 °
La ×1 at 0.1446 0.7449 0.9953; neighbours 9 O at 2.44–3.33 Å
La ×1 at 0.5733 0.3151 0.1505; neighbours 8 O at 2.34–2.93 Å
La ×1 at 0.6351 0.8299 0.6333; neighbours 8 O at 2.36–2.68 Å
La ×1 at 0.8751 0.3047 0.6400; neighbours 9 O at 2.43–2.93 Å
Ge ×1 at 0.3771 0.3146 0.6507; neighbours 4 O at 1.72–1.81 Å
Ge ×1 at 0.1449 0.7422 0.4995; neighbours 4 O at 1.70–1.79 Å
Ge ×1 at 0.0358 0.1826 0.1893; neighbours 4 O at 1.72–1.81 Å
Ge ×1 at 0.6805 0.7924 0.1190; neighbours 4 O at 1.73–1.78 Å
O ×1 at 0.2223 0.3607 0.1340; neighbours 1 Ge at 1.73 Å, 2 La at 2.44–2.50 Å
O ×1 at 0.5425 0.4249 0.7573; neighbours 1 Ge at 1.76 Å, 3 La at 2.56–2.68 Å
O ×1 at 0.8994 0.1160 0.4228; neighbours 1 Ge at 1.75 Å, 3 La at 2.43–2.93 Å
O ×1 at 0.2392 0.5264 0.4562; neighbours 2 Ge at 1.79–1.81 Å, 2 La at 2.93–3.03 Å
O ×1 at 0.8191 0.9284 0.8823; neighbours 1 Ge at 1.78 Å, 3 La at 2.48–2.55 Å
O ×1 at 0.8685 0.2768 0.9950; neighbours 1 Ge at 1.72 Å, 2 La at 2.34–2.43 Å
O ×1 at 0.1978 0.1434 0.8016; neighbours 1 Ge at 1.72 Å, 2 La at 2.55 Å
O ×1 at 0.1283 0.9257 0.2334; neighbours 2 Ge at 1.77–1.81 Å, 1 La at 2.52 Å
O ×1 at 0.5910 0.9260 0.2588; neighbours 1 Ge at 1.73 Å, 2 La at 2.46–2.51 Å
O ×1 at 0.9270 0.6505 0.6333; neighbours 1 Ge at 1.72 Å, 3 La at 2.36–3.33 Å
O ×1 at 0.5377 0.2056 0.5267; neighbours 1 Ge at 1.75 Å, 3 La at 2.43–2.69 Å
O ×1 at 0.8262 0.5699 0.2496; neighbours 1 Ge at 1.75 Å, 3 La at 2.61–2.85 Å
O ×1 at 0.4955 0.6987 0.0147; neighbours 1 Ge at 1.77 Å, 3 La at 2.44–2.59 Å
O ×1 at 0.2849 0.8146 0.6500; neighbours 1 Ge at 1.70 Å, 2 La at 2.42–2.44 Å
Volume 154.9 Å³ per formula unit, formation energy −32.28 eV per formula unit

DyRh2Ge2
Space group I4/mmm (No. 139), 10 atoms in the conventional cell
Cell: a = 4.091 Å, c = 10.191 Å
Dy ×2 at 0.5000 0.5000 0.5000; neighbours 10 Ge at 3.15–3.85 Å, 8 Rh at 3.27 Å, 4 Dy at 4.09 Å
Ge ×4 at 0.5000 0.5000 0.1218; neighbours 4 Rh at 2.43 Å, 1 Ge at 2.48 Å, 5 Dy at 3.15–3.85 Å
Rh ×4 at 0.0000 0.5000 0.2500; neighbours 4 Ge at 2.43 Å, 4 Rh at 2.89 Å, 4 Dy at 3.27 Å
Volume 85.3 Å³ per formula unit, formation energy −4.80 eV per formula unit

CaLu2O4
Space group Pnma (No. 62), 28 atoms in the conventional cell
Cell: a = 9.667 Å, b = 3.286 Å, c = 11.536 Å
Ca ×4 at 0.7541 0.7500 0.3508; neighbours 8 O at 2.47–2.85 Å
Lu ×4 at 0.4236 0.7500 0.8895; neighbours 6 O at 2.14–2.30 Å
Lu ×4 at 0.4212 0.7500 0.3875; neighbours 6 O at 2.17–2.26 Å
O ×4 at 0.2138 0.7500 0.8183; neighbours 3 Lu at 2.19–2.24 Å, 2 Ca at 2.57 Å
O ×4 at 0.1317 0.7500 0.5205; neighbours 3 Lu at 2.26–2.30 Å, 2 Ca at 2.47 Å
O ×4 at 0.5081 0.7500 0.2142; neighbours 3 Lu at 2.14–2.17 Å, 2 Ca at 2.57–2.85 Å
O ×4 at 0.4222 0.7500 0.5801; neighbours 3 Lu at 2.22–2.26 Å, 2 Ca at 2.50 Å
Volume 91.6 Å³ per formula unit, formation energy −26.23 eV per formula unit

NaMgPb2
Space group Fm-3m (No. 225), 16 atoms in the conventional cell
Cell: a = 7.428 Å
Na ×4 at 0.0000 0.0000 0.0000; neighbours 8 Pb at 3.22 Å, 6 Mg at 3.71 Å
Mg ×4 at 0.5000 0.5000 0.5000; neighbours 8 Pb at 3.22 Å, 6 Na at 3.71 Å
Pb ×8 at 0.2500 0.2500 0.2500; neighbours 4 Mg at 3.22 Å, 4 Na at 3.22 Å
Volume 102.5 Å³ per formula unit, formation energy −0.64 eV per formula unit

Rb2B4O7
Space group P-1 (No. 2), 52 atoms in the conventional cell
Cell: a = 6.617 Å, b = 9.766 Å, c = 10.572 Å, α = 89.30 °, β = 76.63 °, γ = 78.66 °
Rb ×2 at 0.7567 0.9937 0.4053; neighbours 11 O at 2.77–3.71 Å
Rb ×2 at 0.2371 0.3776 0.4921; neighbours 10 O at 2.76–3.75 Å
Rb ×2 at 0.6673 0.5208 0.1252; neighbours 13 O at 2.78–3.76 Å
Rb ×2 at 0.6329 0.1254 0.0505; neighbours 10 O at 2.73–3.59 Å
B ×2 at 0.3075 0.7071 0.4475; neighbours 3 O at 1.36–1.38 Å
B ×2 at 0.8558 0.7955 0.1481; neighbours 3 O at 1.36 Å
B ×2 at 0.1275 0.4411 0.1959; neighbours 3 O at 1.36 Å
B ×2 at 0.2001 0.0863 0.2660; neighbours 3 O at 1.36–1.38 Å
B ×2 at 0.4402 0.8395 0.2601; neighbours 4 O at 1.43–1.50 Å
B ×2 at 0.9007 0.2932 0.3202; neighbours 4 O at 1.44–1.50 Å
B ×2 at 0.0644 0.2240 0.1007; neighbours 4 O at 1.45–1.50 Å
B ×2 at 0.1669 0.6891 0.2499; neighbours 4 O at 1.43–1.49 Å
O ×2 at 0.8640 0.2544 0.1980; neighbours 2 B at 1.44–1.46 Å, 3 Rb at 2.85–3.41 Å
O ×2 at 0.0647 0.1814 0.3583; neighbours 2 B at 1.38–1.50 Å, 3 Rb at 2.94–3.32 Å
O ×2 at 0.2961 0.6904 0.5782; neighbours 2 B at 1.38–1.47 Å, 4 Rb at 2.95–3.76 Å
O ×2 at 0.0202 0.5729 0.6923; neighbours 2 B at 1.37–1.49 Å, 3 Rb at 2.79–3.15 Å
O ×2 at 0.6648 0.0154 0.6881; neighbours 2 B at 1.36–1.50 Å, 4 Rb at 2.91–3.71 Å
O ×2 at 0.3575 0.1523 0.8313; neighbours 2 B at 1.37–1.47 Å, 4 Rb at 2.97–3.24 Å
O ×2 at 0.6820 0.2274 0.8063; neighbours 2 B at 1.43 Å, 2 Rb at 2.73–2.99 Å
O ×2 at 0.7745 0.4474 0.8242; neighbours 2 B at 1.36–1.49 Å, 3 Rb at 2.80–3.75 Å
O ×2 at 0.5282 0.2347 0.6202; neighbours 2 B at 1.37–1.49 Å, 4 Rb at 2.76–3.46 Å
O ×2 at 0.8318 0.3364 0.6110; neighbours 2 B at 1.36–1.49 Å, 2 Rb at 2.79–2.98 Å
O ×2 at 0.0565 0.2461 0.7488; neighbours 2 B at 1.37–1.49 Å, 3 Rb at 2.77–3.62 Å
O ×2 at 0.1819 0.3410 0.0977; neighbours 2 B at 1.37–1.50 Å, 3 Rb at 2.78–3.46 Å
O ×2 at 0.1993 0.0963 0.1373; neighbours 2 B at 1.36–1.49 Å, 2 Rb at 2.83–2.87 Å
O ×2 at 0.9812 0.7904 0.0254; neighbours 2 B at 1.36–1.45 Å, 4 Rb at 2.78–3.66 Å
Volume 162.8 Å³ per formula unit, formation energy −34.86 eV per formula unit

La3Ag
Space group P6_3/mmc (No. 194), 8 atoms in the conventional cell
Cell: a = 7.224 Å, c = 5.412 Å
La ×6 at 0.3548 0.1774 0.7500; neighbours 4 Ag at 3.34–3.61 Å, 12 La at 3.38–4.87 Å
Ag ×2 at 0.6667 0.3333 0.2500; neighbours 12 La at 3.34–3.61 Å
Volume 122.3 Å³ per formula unit, formation energy 0.13 eV per formula unit